## Polymorphs of Hg3Cl2O2 (computed, ±7 meV/atom)

A) P2_1/c, 136.0 Å³ per formula unit, energy above the lowest 0 meV/atom
   Hg: 2 to 3 O at 2.04–2.75 Å, 2 to 5 Cl at 2.36–3.21 Å
   Cl: 3 to 6 Hg at 2.36–3.21 Å
   O: 4 Hg at 2.04–2.75 Å

B) P2_1/c, 133.6 Å³ per formula unit, energy above the lowest 1 meV/atom
   Hg: 2 to 3 O at 2.06–2.31 Å, 3 to 4 Cl at 2.66–3.17 Å
   Cl: 5 Hg at 2.66–3.17 Å
   O: 4 Hg at 2.06–2.31 Å


## Polymorphs of MgCo4Hg2O8

1) P1, 170.8 Å³ per formula unit, energy above the lowest 43 meV/atom; a = 5.943 Å, b = 5.994 Å, c = 6.019 Å, α = 110.2 °, β = 118.7 °, γ = 92.4 °
   Mg: 4 O at 1.92–1.99 Å
   Co: 4 to 6 O at 1.86–2.37 Å
   Hg: 2 to 6 O at 1.94–2.72 Å
   O: 2 to 3 Co at 1.86–2.37 Å, 1 Hg at 1.94–2.72 Å, 0 to 1 Mg at 1.92–1.99 Å
2) P1, 171.4 Å³ per formula unit, energy above the lowest 0 meV/atom; a = 5.075 Å, b = 6.099 Å, c = 6.219 Å, α = 63.3 °, β = 85.5 °, γ = 87.8 °
   Mg: 6 O at 2.01–2.26 Å
   Co: 4 to 6 O at 1.88–2.23 Å
   Hg: 3 to 5 O at 1.98–2.74 Å
   O: 2 to 4 Co at 1.88–2.23 Å, 0 to 1 Mg at 2.01–2.26 Å, 0 to 2 Hg at 1.98–2.74 Å


## Crystal structure (±3 kJ/mol per atom)

LiHg2Cr4O8
Space group F-43m (No. 216), 60 atoms in the conventional cell
Cell: a = 8.921 Å
Li ×4 at 0.7500 0.7500 0.7500; neighbours 4 O at 1.65 Å
Cr ×16 at 0.1169 0.6169 0.3831; neighbours 6 O at 1.97–2.17 Å
Hg ×4 at 0.0000 0.0000 0.5000; neighbours 4 O at 2.21 Å
Hg ×4 at 0.7500 0.2500 0.7500; neighbours 4 O at 2.28 Å
O ×16 at 0.6432 0.6432 0.6432; neighbours 1 Li at 1.65 Å, 3 Cr at 2.17 Å, 1 Hg at 2.21 Å
O ×16 at 0.6027 0.8973 0.3973; neighbours 3 Cr at 1.97 Å, 1 Hg at 2.28 Å
Volume 177.5 Å³ per formula unit, formation energy -2123 kJ/mol


## Polymorphs of MgHg2Cr2O8 (±2 kcal/mol)

a) P1, 182.4 Å³ per formula unit, relative energy 14.0 kcal/mol
   Mg: 5 O at 1.98–2.09 Å
   Cr: 4 to 5 O at 1.62–1.93 Å
   Hg: 4 O at 1.99–2.74 Å
   O: 1 to 2 Cr at 1.62–1.93 Å, 0 to 2 Hg at 1.99–2.74 Å, 0 to 1 Mg at 1.98–2.09 Å
b) Amm2, 178.3 Å³ per formula unit, relative energy 17.6 kcal/mol
   Mg: 4 O at 1.98 Å
   Cr: 4 O at 1.62–1.84 Å
   Hg: 6 O at 2.30–2.44 Å
   O: 1 Cr at 1.62–1.84 Å, 0 to 1 Mg at 1.98 Å, 1 to 2 Hg at 2.30–2.44 Å
c) P1, 160.0 Å³ per formula unit, relative energy 0.0 kcal/mol
   Mg: 5 O at 1.97–2.14 Å
   Cr: 6 O at 1.58–2.21 Å
   Hg: 2 to 3 O at 1.99–2.59 Å
   O: 1 to 2 Cr at 1.58–2.21 Å, 0 to 2 Mg at 1.97–2.14 Å, 0 to 1 Hg at 1.99–2.59 Å


## G2HgCrF6, G = K, Rb and Cs, space group Fm-3m (No. 225) (±0.03 eV/atom)

compound   a (Å)  G–F distance (Å)  formation energy from the elements (eV/atom)
K2HgCrF6   8.705  3.09              -2.521
Rb2HgCrF6  8.777  3.12              -2.560
Cs2HgCrF6  8.927  3.17              -2.596


## Cs2HgRCl6, R = As, Sb and Bi, space group Fm-3m (No. 225) (±0.03 eV per atom)

compound	a (Å)	R–Cl distance (Å)	formation energy (eV per formula unit)
Cs2HgAsCl6	10.492	2.49	−13.40
Cs2HgSbCl6	10.801	2.62	−14.11
Cs2HgBiCl6	10.870	2.71	−14.33


## Cs2HgACl6, A = Al, Ga and In, space group Fm-3m (No. 225) (±0.7 kcal/mol per atom)

compound,a (Å),A–Cl distance (Å),formation energy from the elements (kcal/mol)
Cs2HgAlCl6,10.367,2.33,-402
Cs2HgGaCl6,10.356,2.39,-362
Cs2HgInCl6,10.607,2.52,-365


## Cs2HgInL6, L = Cl, Br and I, space group Fm-3m (No. 225) (±3 kJ/mol per atom)

| compound | a (Å) | L–In distance (Å) | formation energy (kJ/mol) |
| --- | --- | --- | --- |
| Cs2HgInCl6 | 10.607 | 2.52 | -1528 |
| Cs2HgInBr6 | 11.086 | 2.69 | -1256 |
| Cs2HgInI6 | 11.854 | 2.93 | -960 |